Relaxed crystal structures (calculated, from a machine-learned potential, ±1.2 kcal/mol per atom)

### Na6Pb3P4S16
Space group R3m (No. 160), 87 atoms in the conventional cell
Cell: a = 19.276 Å, c = 6.128 Å
Na ×18; neighbours 6 S at 2.78–3.17 Å
P ×9; neighbours 4 S at 2.04–2.06 Å
P ×3; neighbours 4 S at 2.04–2.05 Å
Pb ×9; neighbours 7 S at 2.80–3.37 Å
S ×18; neighbours 1 P at 2.06 Å, 2 Na at 2.78–2.86 Å, 1 Pb at 2.84 Å
S ×9; neighbours 1 P at 2.05 Å, 1 Pb at 2.80 Å, 2 Na at 3.04 Å
S ×3; neighbours 1 P at 2.04 Å, 3 Pb at 2.97 Å
S ×9; neighbours 1 P at 2.04 Å, 4 Na at 2.91–3.17 Å, 1 Pb at 3.37 Å
S ×9; neighbours 1 P at 2.04 Å, 2 Na at 2.99 Å, 2 Pb at 3.19 Å
Volume 657.2 Å³ per formula unit, formation energy -541 kcal/mol

### Ba3Sn4Bi
Space group I4/mcm (No. 140), 32 atoms in the conventional cell
Cell: a = 9.111 Å, c = 13.207 Å
Ba ×4; neighbours 2 Bi at 3.30 Å, 8 Sn at 3.58 Å, 8 Ba at 4.76 Å
Ba ×8; neighbours 2 Bi at 3.43 Å, 8 Sn at 3.63–4.03 Å, 9 Ba at 4.11–4.85 Å
Sn ×16; neighbours 3 Sn at 2.98–3.12 Å, 6 Ba at 3.58–4.03 Å
Bi ×4; neighbours 6 Ba at 3.30–3.43 Å
Volume 274.1 Å³ per formula unit, formation energy -147 kcal/mol
Same arrangement of atoms: Sr3Sn4Bi

### BaTe2
Space group I4/mcm (No. 140), 12 atoms in the conventional cell
Cell: a = 7.148 Å, c = 8.857 Å
Ba ×4; neighbours 8 Te at 3.55 Å, 6 Ba at 4.43–5.05 Å
Te ×8; neighbours 1 Te at 2.77 Å, 4 Ba at 3.55 Å
Volume 113.1 Å³ per formula unit, formation energy -99 kcal/mol

### Li4V3P8O29
Space group P1 (No. 1), 88 atoms in the conventional cell
Cell: a = 9.509 Å, b = 9.573 Å, c = 14.247 Å, α = 89.59 °, β = 89.18 °, γ = 60.35 °
Li: neighbours 3 to 4 O at 1.86–2.49 Å
V: neighbours 6 O at 1.74–2.02 Å
P: neighbours 4 O at 1.46–1.61 Å
O: neighbours 1 to 2 P at 1.46–1.61 Å, 0 to 2 Li at 1.86–2.49 Å, 0 to 1 V at 1.74–2.02 Å
Volume 563.5 Å³ per formula unit, formation energy -2456 kcal/mol